# Crystal structure (computed, from a machine-learned potential, ±1.2 kcal/mol per atom)

MgSi
Space group P1 (No. 1), 24 atoms in the conventional cell
Cell: a = 5.963 Å, b = 6.096 Å, c = 13.136 Å, α = 102.20 °, β = 98.05 °, γ = 98.99 °
Mg ×1; neighbours 5 Si at 2.67–2.94 Å, 5 Mg at 2.90–3.21 Å
Mg ×1; neighbours 6 Si at 2.57–3.10 Å, 4 Mg at 3.08–3.28 Å
Mg ×1; neighbours 6 Si at 2.76–2.87 Å, 5 Mg at 3.10–3.41 Å
Mg ×1; neighbours 8 Si at 2.71–3.14 Å, 5 Mg at 3.08–3.23 Å
Mg ×1; neighbours 5 Si at 2.84–3.06 Å, 5 Mg at 3.08–3.43 Å
Mg ×1; neighbours 4 Si at 2.57–2.96 Å, 4 Mg at 3.02–3.51 Å
Mg ×1; neighbours 5 Si at 2.62–2.92 Å, 4 Mg at 3.09–3.26 Å
Mg ×1; neighbours 5 Si at 2.62–2.99 Å, 5 Mg at 3.08–3.41 Å
Mg ×1; neighbours 5 Si at 2.67–2.98 Å, 4 Mg at 2.90–3.51 Å
Mg ×1; neighbours 5 Si at 2.75–2.93 Å, 5 Mg at 3.12–3.26 Å
Mg ×1; neighbours 7 Si at 2.76–2.96 Å, 4 Mg at 3.08–3.43 Å
Mg ×1; neighbours 7 Si at 2.69–3.08 Å, 4 Mg at 3.02–3.20 Å
Si ×1; neighbours 2 Si at 2.50 Å, 6 Mg at 2.67–2.84 Å
Si ×1; neighbours 2 Si at 2.35–2.37 Å, 6 Mg at 2.59–3.09 Å
Si ×1; neighbours 3 Si at 2.40–2.62 Å, 4 Mg at 2.69–2.92 Å
Si ×1; neighbours 1 Si at 2.40 Å, 6 Mg at 2.68–3.14 Å
Si ×1; neighbours 2 Si at 2.35 Å, 6 Mg at 2.62–2.99 Å
Si ×1; neighbours 1 Si at 2.40 Å, 6 Mg at 2.62–3.08 Å
Si ×1; neighbours 2 Si at 2.35–2.41 Å, 6 Mg at 2.57–3.04 Å
Si ×1; neighbours 2 Si at 2.49–2.62 Å, 6 Mg at 2.79–3.06 Å
Si ×1; neighbours 3 Si at 2.40–2.59 Å, 4 Mg at 2.76–2.96 Å
Si ×1; neighbours 2 Si at 2.37–2.41 Å, 7 Mg at 2.62–3.10 Å
Si ×1; neighbours 2 Si at 2.48–2.49 Å, 5 Mg at 2.57–2.82 Å
Si ×1; neighbours 2 Si at 2.51–2.59 Å, 6 Mg at 2.73–2.98 Å
Volume 37.8 Å³ per formula unit, formation energy 3 kcal/mol